## Relaxed crystal structure (computed, machine-learned potential, ±5 kJ/mol per atom)

### TaPt2
Space group Cmcm (No. 63), 12 atoms in the conventional cell
Cell: a = 8.390 Å, b = 4.785 Å, c = 4.717 Å
Ta ×4; neighbours 10 Pt at 2.70–2.83 Å, 4 Ta at 3.20–3.53 Å
Pt ×8; neighbours 5 Ta at 2.70–2.83 Å, 7 Pt at 2.74–3.11 Å
Volume 47.3 Å³ per formula unit, formation energy -226 kJ/mol